## Crystal structures (calculated, machine-learned potential, ±6 kJ/mol per atom)

### Pa3P4
Space group I-43d (No. 220), 28 atoms in the conventional cell
Cell: a = 8.245 Å
Pa ×12 at 0.6250 0.5000 0.2500; neighbours 8 P at 2.82–2.89 Å, 12 Pa at 3.86–4.61 Å
P ×16 at 0.8291 0.8291 0.8291; neighbours 6 Pa at 2.82–2.89 Å
Volume 140.1 Å³ per formula unit, formation energy -979 kJ/mol

### PaP3
Space group P6_3/mmc (No. 194), 8 atoms in the conventional cell
Cell: a = 5.571 Å, c = 5.341 Å
Pa ×2 at 0.6667 0.3333 0.2500; neighbours 12 P at 2.79–3.01 Å, 6 Pa at 4.18 Å
P ×6 at 0.3804 0.1902 0.7500; neighbours 2 P at 2.39 Å, 4 Pa at 2.79–3.01 Å
Volume 71.8 Å³ per formula unit, formation energy -284 kJ/mol

### Pb3P
Space group Imm2 (No. 44), 8 atoms in the conventional cell
Cell: a = 3.759 Å, b = 10.363 Å, c = 5.496 Å
P ×2 at 0.0000 0.5000 0.0914; neighbours 6 Pb at 2.85–2.92 Å
Pb ×4 at 0.0000 0.7957 0.4635; neighbours 2 P at 2.92 Å, 8 Pb at 3.40–3.60 Å
Pb ×2 at 0.0000 0.0000 0.9802; neighbours 2 P at 2.85 Å, 8 Pb at 3.40–3.60 Å
Volume 107.0 Å³ per formula unit, formation energy 57 kJ/mol

### RbPbPS4
Space group P2_1 (No. 4), 28 atoms in the conventional cell
Cell: a = 6.406 Å, b = 6.690 Å, c = 17.128 Å, β = 90.16 °
Rb ×2 at 0.0063 0.7553 0.2922; neighbours 9 S at 3.36–4.11 Å
Rb ×2 at 0.4915 0.7545 0.7924; neighbours 9 S at 3.36–4.07 Å
P ×2 at 0.2809 0.7417 0.0976; neighbours 4 S at 2.03–2.06 Å
P ×2 at 0.2204 0.7433 0.5974; neighbours 4 S at 2.03–2.06 Å
Pb ×2 at 0.7879 0.7850 0.0205; neighbours 7 S at 2.91–3.27 Å
Pb ×2 at 0.7124 0.7867 0.5205; neighbours 7 S at 2.91–3.27 Å
S ×2 at 0.5455 0.7492 0.1631; neighbours 1 P at 2.03 Å, 1 Pb at 2.91 Å, 4 Rb at 3.41–4.11 Å
S ×2 at 0.9572 0.7506 0.6632; neighbours 1 P at 2.03 Å, 1 Pb at 2.91 Å, 4 Rb at 3.41–4.07 Å
S ×2 at 0.3485 0.7157 0.9804; neighbours 1 P at 2.06 Å, 2 Pb at 2.93–3.01 Å, 1 Rb at 3.36 Å
S ×2 at 0.1510 0.7176 0.4802; neighbours 1 P at 2.06 Å, 2 Pb at 2.93–3.01 Å, 1 Rb at 3.36 Å
S ×2 at 0.0978 0.5037 0.1251; neighbours 1 P at 2.03 Å, 2 Pb at 2.98–3.27 Å, 2 Rb at 3.37–3.42 Å
S ×2 at 0.3893 0.9967 0.6167; neighbours 1 P at 2.04 Å, 2 Pb at 3.00–3.11 Å, 2 Rb at 3.45–3.48 Å
S ×2 at 0.8878 0.4949 0.8832; neighbours 1 P at 2.04 Å, 2 Pb at 3.00–3.12 Å, 2 Rb at 3.44–3.47 Å
S ×2 at 0.5961 0.0052 0.3752; neighbours 1 P at 2.03 Å, 2 Pb at 2.98–3.27 Å, 2 Rb at 3.36–3.43 Å
Volume 183.5 Å³ per formula unit, formation energy -525 kJ/mol